Relaxed crystal structures (computed, machine-learned potential, ±0.05 eV/atom)

H7NO6
Space group P2_12_12_1 (No. 19), 56 atoms in the conventional cell
Cell: a = 3.305 Å, b = 9.917 Å, c = 14.605 Å
H ×4 at 0.3526 0.0194 0.7498; neighbours 1 O at 1.06 Å
H ×4 at 0.0103 0.8970 0.6717; neighbours 1 O at 0.97 Å
H ×4 at 0.2792 0.9925 0.6101; neighbours 1 O at 0.98 Å
H ×4 at 0.8187 0.0324 0.9808; neighbours 1 O at 0.97 Å
H ×4 at 0.0937 0.9059 0.9643; neighbours 1 O at 0.98 Å
H ×4 at 0.5076 0.7859 0.8632; neighbours 1 O at 0.96 Å
H ×4 at 0.2687 0.6859 0.9219; neighbours 1 O at 0.97 Å
N ×4 at 0.4313 0.1609 0.8402; neighbours 3 O at 1.21–1.32 Å
O ×4 at 0.5024 0.0355 0.8134; neighbours 1 H at 1.06 Å, 1 N at 1.32 Å
O ×4 at 0.2444 0.2351 0.7884; neighbours 1 N at 1.22 Å
O ×4 at 0.5622 0.1918 0.9150; neighbours 1 N at 1.21 Å
O ×4 at 0.1422 0.9840 0.6695; neighbours 2 H at 0.97 Å
O ×4 at 0.9758 0.9640 0.0116; neighbours 2 H at 0.97–0.98 Å
O ×4 at 0.2523 0.7748 0.8942; neighbours 2 H at 0.96 Å
Volume 119.7 Å³ per formula unit, formation energy -0.868 eV/atom

H6N4O9
Space group P2_1 (No. 4), 38 atoms in the conventional cell
Cell: a = 4.903 Å, b = 12.665 Å, c = 6.722 Å, β = 92.61 °
H ×2 at 0.3424 0.0654 0.1500; neighbours 1 O at 0.97 Å
H ×2 at 0.5268 0.0147 0.6434; neighbours 1 O at 0.98 Å
H ×2 at 0.8967 0.0226 0.4485; neighbours 1 O at 0.97 Å
H ×2 at 0.9231 0.3561 0.4745; neighbours 1 O at 1.00 Å
H ×2 at 0.0320 0.8288 0.0694; neighbours 1 O at 0.98 Å
H ×2 at 0.8749 0.0306 0.0124; neighbours 1 N at 1.03 Å
N ×2 at 0.2680 0.5247 0.1047; neighbours 1 H at 1.03 Å
N ×2 at 0.2844 0.0381 0.4183; neighbours 3 O at 1.40–1.42 Å
N ×2 at 0.7202 0.7517 0.1285; neighbours 3 O at 1.19–1.37 Å
N ×2 at 0.8020 0.2516 0.2892; neighbours 3 O at 1.21–1.34 Å
O ×2 at 0.2878 0.0025 0.2204; neighbours 1 H at 0.97 Å, 1 N at 1.41 Å
O ×2 at 0.5048 0.9837 0.5106; neighbours 1 H at 0.98 Å, 1 N at 1.40 Å
O ×2 at 0.0591 0.9850 0.4979; neighbours 1 H at 0.97 Å, 1 N at 1.42 Å
O ×2 at 0.5309 0.7451 0.2335; neighbours 1 N at 1.19 Å
O ×2 at 0.9165 0.2770 0.4676; neighbours 1 H at 1.00 Å, 1 N at 1.34 Å
O ×2 at 0.7879 0.6914 0.9980; neighbours 1 N at 1.22 Å
O ×2 at 0.7569 0.3224 0.1689; neighbours 1 N at 1.22 Å
O ×2 at 0.8821 0.8385 0.1594; neighbours 1 H at 0.98 Å, 1 N at 1.37 Å
O ×2 at 0.7550 0.1589 0.2650; neighbours 1 N at 1.21 Å
Volume 208.5 Å³ per formula unit, formation energy -0.202 eV/atom

H4N2O3
Space group P2_1 (No. 4), 36 atoms in the conventional cell
Cell: a = 6.846 Å, b = 6.336 Å, c = 9.985 Å, β = 90.14 °
H ×2 at 0.6167 0.9632 0.2728; neighbours 1 O at 1.00 Å
H ×2 at 0.8672 0.6404 0.7703; neighbours 1 O at 0.97 Å
H ×2 at 0.0712 0.6898 0.7107; neighbours 1 O at 0.97 Å
H ×2 at 0.5719 0.1896 0.7892; neighbours 1 O at 0.97 Å
H ×2 at 0.3677 0.1386 0.7297; neighbours 1 O at 0.97 Å
H ×2 at 0.1155 0.4650 0.2273; neighbours 1 O at 1.00 Å
H ×2 at 0.1394 0.1069 0.4825; neighbours 1 N at 1.04 Å
H ×2 at 0.3612 0.1085 0.9828; neighbours 1 N at 1.04 Å
N ×2 at 0.6318 0.0333 0.4564; neighbours 2 O at 1.18–1.39 Å
N ×2 at 0.8683 0.0342 0.9566; neighbours 2 O at 1.18–1.39 Å
N ×2 at 0.8120 0.5861 0.4198; neighbours 1 H at 1.04 Å
N ×2 at 0.6872 0.5882 0.9194; neighbours 1 H at 1.04 Å
O ×2 at 0.6708 0.0849 0.3241; neighbours 1 H at 1.00 Å, 1 N at 1.39 Å
O ×2 at 0.9342 0.7274 0.7051; neighbours 2 H at 0.97 Å
O ×2 at 0.4347 0.2262 0.7950; neighbours 2 H at 0.97 Å
O ×2 at 0.1687 0.5869 0.1761; neighbours 1 H at 1.00 Å, 1 N at 1.39 Å
O ×2 at 0.7037 0.1553 0.5313; neighbours 1 N at 1.18 Å
O ×2 at 0.7965 0.1563 0.0313; neighbours 1 N at 1.18 Å
Volume 108.3 Å³ per formula unit, formation energy -0.130 eV/atom

H5NO2
Space group P1 (No. 1), 32 atoms in the conventional cell
Cell: a = 5.643 Å, b = 6.295 Å, c = 9.124 Å, α = 75.25 °, β = 87.46 °, γ = 71.46 °
H ×1 at 0.7113 0.5326 0.9314; neighbours 1 O at 0.98 Å
H ×1 at 0.7942 0.7483 0.8645; neighbours 1 O at 0.97 Å
H ×1 at 0.7237 0.8434 0.4508; neighbours 1 O at 0.97 Å
H ×1 at 0.6370 0.9674 0.2827; neighbours 1 O at 0.97 Å
H ×1 at 0.9220 0.4104 0.5939; neighbours 1 O at 0.97 Å
H ×1 at 0.8746 0.5625 0.7078; neighbours 1 O at 0.98 Å
H ×1 at 0.4774 0.9069 0.0811; neighbours 1 O at 0.97 Å
H ×1 at 0.5211 0.1477 0.0383; neighbours 1 O at 0.98 Å
H ×1 at 0.3158 0.5498 0.0228; neighbours 1 O at 0.98 Å
H ×1 at 0.9436 0.4904 0.1947; neighbours 1 N at 1.03 Å
H ×1 at 0.3526 0.4925 0.8659; neighbours 1 O at 0.97 Å
H ×1 at 0.6265 0.2066 0.7111; neighbours 1 N at 1.03 Å
H ×1 at 0.3252 0.9194 0.3847; neighbours 1 O at 0.98 Å
H ×1 at 0.0452 0.0448 0.3490; neighbours 1 O at 0.98 Å
H ×1 at 0.2462 0.6298 0.5683; neighbours 1 O at 0.97 Å
H ×1 at 0.5181 0.5867 0.6216; neighbours 1 O at 0.98 Å
H ×1 at 0.5836 0.3428 0.3518; neighbours 1 N at 1.03 Å
H ×1 at 0.9631 0.8526 0.0820; neighbours 1 O at 0.97 Å
H ×1 at 0.1604 0.7961 0.2105; neighbours 1 O at 0.98 Å
H ×1 at 0.0928 0.9270 0.6748; neighbours 1 N at 1.03 Å
N ×1 at 0.6498 0.4696 0.2856; neighbours 1 H at 1.03 Å, 1 N at 1.25 Å
N ×1 at 0.9535 0.0839 0.6605; neighbours 1 H at 1.03 Å, 1 N at 1.24 Å
N ×1 at 0.8718 0.3697 0.2628; neighbours 1 H at 1.03 Å, 1 N at 1.25 Å
N ×1 at 0.7670 0.0498 0.7276; neighbours 1 H at 1.03 Å, 1 N at 1.24 Å
O ×1 at 0.8571 0.5801 0.8965; neighbours 2 H at 0.97 Å
O ×1 at 0.6077 0.9817 0.3863; neighbours 2 H at 0.97 Å
O ×1 at 0.8465 0.5694 0.6010; neighbours 2 H at 0.97 Å
O ×1 at 0.6026 0.9817 0.0813; neighbours 2 H at 0.97 Å
O ×1 at 0.4301 0.4494 0.9667; neighbours 2 H at 0.97 Å
O ×1 at 0.1664 0.8894 0.3787; neighbours 2 H at 0.98 Å
O ×1 at 0.3642 0.5527 0.6542; neighbours 2 H at 0.97 Å
O ×1 at 0.1381 0.7712 0.1110; neighbours 2 H at 0.97 Å
Volume 74.2 Å³ per formula unit, formation energy -0.729 eV/atom

H5NO
Space group P2_12_12_1 (No. 19), 28 atoms in the conventional cell
Cell: a = 4.467 Å, b = 5.724 Å, c = 9.452 Å
H ×4 at 0.7507 0.2040 0.8354; neighbours 1 O at 0.99 Å
H ×4 at 0.5758 0.2265 0.9796; neighbours 1 O at 0.98 Å
H ×4 at 0.4293 0.8770 0.8699; neighbours 1 N at 1.02 Å
H ×4 at 0.7555 0.8641 0.0890; neighbours 1 N at 1.02 Å
H ×4 at 0.0664 0.8716 0.8737; neighbours 1 N at 1.02 Å
N ×4 at 0.7511 0.2765 0.6545; neighbours 3 H at 1.02 Å
O ×4 at 0.7527 0.1551 0.9364; neighbours 2 H at 0.98–0.99 Å
Volume 60.4 Å³ per formula unit, formation energy -0.660 eV/atom

H6N4O9
Space group P2_1 (No. 4), 38 atoms in the conventional cell
Cell: a = 4.123 Å, b = 14.012 Å, c = 6.781 Å, β = 91.45 °
H ×2 at 0.5050 0.0230 0.7674; neighbours 1 O at 0.97 Å
H ×2 at 0.1220 0.9713 0.1156; neighbours 1 O at 0.99 Å
H ×2 at 0.4552 0.0994 0.1587; neighbours 1 O at 0.97 Å
H ×2 at 0.1079 0.4436 0.5350; neighbours 1 N at 1.03 Å
H ×2 at 0.9795 0.8618 0.9088; neighbours 1 O at 1.00 Å
H ×2 at 0.2706 0.1566 0.5446; neighbours 1 O at 0.98 Å
N ×2 at 0.9554 0.4935 0.4688; neighbours 1 H at 1.03 Å
N ×2 at 0.7201 0.0165 0.0139; neighbours 3 O at 1.40–1.43 Å
N ×2 at 0.9161 0.7406 0.7924; neighbours 3 O at 1.21–1.33 Å
N ×2 at 0.5712 0.2439 0.6604; neighbours 3 O at 1.20–1.38 Å
O ×2 at 0.5439 0.9718 0.8612; neighbours 1 H at 0.97 Å, 1 N at 1.40 Å
O ×2 at 0.9102 0.9410 0.0877; neighbours 1 H at 0.99 Å, 1 N at 1.40 Å
O ×2 at 0.4916 0.0308 0.1656; neighbours 1 H at 0.97 Å, 1 N at 1.43 Å
O ×2 at 0.6920 0.7276 0.9021; neighbours 1 N at 1.21 Å
O ×2 at 0.7941 0.2511 0.7768; neighbours 1 N at 1.20 Å
O ×2 at 0.0134 0.6841 0.6705; neighbours 1 N at 1.22 Å
O ×2 at 0.4468 0.3044 0.5569; neighbours 1 N at 1.21 Å
O ×2 at 0.0763 0.8226 0.8015; neighbours 1 H at 1.00 Å, 1 N at 1.33 Å
O ×2 at 0.4463 0.1528 0.6445; neighbours 1 H at 0.98 Å, 1 N at 1.38 Å
Volume 195.8 Å³ per formula unit, formation energy -0.213 eV/atom

H5NO5
Space group P2_1/c (No. 14), 88 atoms in the conventional cell
Cell: a = 6.014 Å, b = 7.559 Å, c = 16.627 Å, β = 92.85 °
H ×4 at 0.3055 0.3464 0.9741; neighbours 1 O at 1.00 Å
H ×4 at 0.3145 0.1455 0.9392; neighbours 1 O at 1.01 Å
H ×4 at 0.8019 0.1502 0.9598; neighbours 1 O at 1.00 Å
H ×4 at 0.2912 0.3121 0.8745; neighbours 1 O at 1.02 Å
H ×4 at 0.8177 0.3515 0.9280; neighbours 1 O at 1.00 Å
H ×4 at 0.7649 0.1956 0.8596; neighbours 1 O at 1.05 Å
H ×4 at 0.0497 0.4204 0.7942; neighbours 1 O at 0.97 Å
H ×4 at 0.1857 0.2691 0.7539; neighbours 1 O at 0.98 Å
H ×4 at 0.6764 0.0570 0.7593; neighbours 1 O at 0.97 Å
H ×4 at 0.6789 0.2594 0.7428; neighbours 1 O at 0.98 Å
N ×4 at 0.2609 0.8505 0.8996; neighbours 3 O at 1.23–1.29 Å
N ×4 at 0.7835 0.6565 0.8872; neighbours 3 O at 1.23–1.28 Å
O ×4 at 0.2600 0.9529 0.9613; neighbours 1 N at 1.29 Å
O ×4 at 0.3592 0.2726 0.9289; neighbours 3 H at 1.00–1.02 Å
O ×4 at 0.2619 0.6895 0.9099; neighbours 1 N at 1.23 Å
O ×4 at 0.7743 0.5527 0.9478; neighbours 1 N at 1.28 Å
O ×4 at 0.8516 0.2254 0.9143; neighbours 3 H at 1.00–1.05 Å
O ×4 at 0.7563 0.8157 0.8964; neighbours 1 N at 1.23 Å
O ×4 at 0.2612 0.9204 0.8321; neighbours 1 N at 1.24 Å
O ×4 at 0.1966 0.3684 0.7916; neighbours 2 H at 0.97 Å
O ×4 at 0.8199 0.5904 0.8203; neighbours 1 N at 1.25 Å
O ×4 at 0.6483 0.1714 0.7837; neighbours 2 H at 0.97 Å
Volume 94.4 Å³ per formula unit, formation energy -0.827 eV/atom

H7NO6
Space group P2_1 (No. 4), 56 atoms in the conventional cell
Cell: a = 3.385 Å, b = 15.588 Å, c = 9.474 Å, β = 93.91 °
H ×2 at 0.6448 0.6924 0.8942; neighbours 1 O at 0.97 Å
H ×2 at 0.1777 0.3174 0.5880; neighbours 1 O at 0.97 Å
H ×2 at 0.2859 0.9474 0.6641; neighbours 1 O at 1.04 Å
H ×2 at 0.0149 0.6558 0.9711; neighbours 1 O at 0.97 Å
H ×2 at 0.5894 0.5472 0.9429; neighbours 1 O at 0.98 Å
H ×2 at 0.2200 0.4106 0.5326; neighbours 1 O at 0.98 Å
H ×2 at 0.5783 0.3775 0.7194; neighbours 1 O at 1.03 Å
H ×2 at 0.5423 0.9871 0.9381; neighbours 1 O at 0.96 Å
H ×2 at 0.1437 0.0361 0.4893; neighbours 1 O at 0.99 Å
H ×2 at 0.8897 0.0343 0.6189; neighbours 1 O at 0.98 Å
H ×2 at 0.3709 0.9216 0.1170; neighbours 1 O at 1.03 Å
H ×2 at 0.2428 0.8180 0.1517; neighbours 1 O at 1.00 Å
H ×2 at 0.1767 0.1275 0.2987; neighbours 1 O at 0.97 Å
H ×2 at 0.0876 0.1624 0.4449; neighbours 1 O at 0.97 Å
N ×2 at 0.3452 0.8416 0.7722; neighbours 3 O at 1.21–1.35 Å
N ×2 at 0.8024 0.1718 0.7595; neighbours 3 O at 1.24–1.27 Å
O ×2 at 0.4821 0.8111 0.8833; neighbours 1 N at 1.22 Å
O ×2 at 0.9368 0.2070 0.6558; neighbours 1 N at 1.24 Å
O ×2 at 0.1354 0.8064 0.6818; neighbours 1 N at 1.21 Å
O ×2 at 0.7487 0.2149 0.8704; neighbours 1 N at 1.27 Å
O ×2 at 0.4486 0.9239 0.7523; neighbours 1 H at 1.04 Å, 1 N at 1.35 Å
O ×2 at 0.7165 0.0942 0.7588; neighbours 1 N at 1.24 Å
O ×2 at 0.8145 0.6424 0.8961; neighbours 2 H at 0.97 Å
O ×2 at 0.3665 0.3633 0.5791; neighbours 2 H at 0.97 Å
O ×2 at 0.5432 0.9927 0.0395; neighbours 2 H at 0.96–0.98 Å
O ×2 at 0.0303 0.9960 0.5571; neighbours 2 H at 0.98 Å
O ×2 at 0.2546 0.8786 0.1861; neighbours 3 H at 1.00–1.03 Å
O ×2 at 0.2575 0.1231 0.3988; neighbours 2 H at 0.97 Å
Volume 124.7 Å³ per formula unit, formation energy -0.872 eV/atom